# JAu (Pm-3m), J = Pr, Sm, Tm and Yb (calculated, ±5 kJ/mol per atom)

compound	a (Å)	formation energy from the elements (kJ/mol)
PrAu	3.664	-142
SmAu	3.611	-152
TmAu	3.506	-166
YbAu	3.559	-143

* * *

# AB6 (Pm-3m), A = La, Nd, Sm, Er and Lu

LaB6: a 4.139 Å; A–B distance 3.04 Å; formation energy from the elements -385 kJ/mol. NdB6: a 4.107 Å; A–B distance 3.02 Å; formation energy from the elements -358 kJ/mol. SmB6: a 4.123 Å; A–B distance 3.03 Å; formation energy from the elements -354 kJ/mol. ErB6: a 4.073 Å; A–B distance 2.99 Å; formation energy from the elements -264 kJ/mol. LuB6: a 4.058 Å; A–B distance 2.98 Å; formation energy from the elements -208 kJ/mol.

* * *

# Q2AgAu (Fm-3m), Q = Pm, Eu, Gd, Ho, Er and Yb (±1.2 kcal/mol per atom)

compound: Pm2AgAu, Eu2AgAu, Gd2AgAu, Ho2AgAu, Er2AgAu, Yb2AgAu
a (Å): 7.284, 7.516, 7.206, 7.096, 7.069, 7.194
energy of formation (kcal/mol): -47, -44, -49, -54, -54, -47